## Relaxed crystal structures (computed, ±1.2 kcal/mol per atom)

### PmY3
Space group P6_3/mmc (No. 194), 8 atoms in the conventional cell
Cell: a = 7.298 Å, c = 5.741 Å
Pm ×2 at 0.6667 0.3333 0.2500; neighbours 12 Y at 3.56–3.65 Å
Y ×6 at 0.3326 0.1663 0.7500; neighbours 8 Y at 3.56–3.66 Å, 4 Pm at 3.56–3.65 Å
Volume 132.4 Å³ per formula unit, formation energy 2 kcal/mol
Same arrangement of atoms: Ba3Tm, SmY3, Ac3Dy, Ag3Hg

### PmY
Space group P-6m2 (No. 187), 2 atoms in the conventional cell
Cell: a = 3.617 Å, c = 5.818 Å
Pm ×1 at 0.6667 0.3333 0.5000; neighbours 6 Y at 3.58 Å, 6 Pm at 3.62 Å
Y ×1 at 0.3333 0.6667 0.0000; neighbours 6 Pm at 3.58 Å, 6 Y at 3.62 Å
Volume 65.9 Å³ per formula unit, formation energy 1 kcal/mol
Same arrangement of atoms: LaDy, NbNi, PtAu, HfZr

### Pm3Y
Space group I4/mmm (No. 139), 8 atoms in the conventional cell
Cell: a = 5.081 Å, c = 10.107 Å
Pm ×4 at 0.0000 0.5000 0.2500; neighbours 4 Y at 3.58 Å, 8 Pm at 3.58 Å
Pm ×2 at 0.5000 0.5000 0.0000; neighbours 8 Pm at 3.58 Å, 4 Y at 3.59 Å
Y ×2 at 0.5000 0.5000 0.5000; neighbours 12 Pm at 3.58 Å
Volume 130.5 Å³ per formula unit, formation energy 4 kcal/mol
Same arrangement of atoms: La3Dy, KSm3, Ir3Ni, Yb3Hf

---

## Relaxed crystal structures (±5 kJ/mol per atom)

PmYZn2
Space group Fm-3m (No. 225), 16 atoms in the conventional cell
Cell: a = 7.184 Å
Pm ×4 at 0.5000 0.0000 0.0000
Y ×4 at 0.0000 0.5000 0.5000
Zn ×8 at 0.7500 0.2500 0.7500
Volume 92.7 Å³ per formula unit, formation energy -134 kJ/mol

YbPm3
Space group P6_3/mmc (No. 194), 8 atoms in the conventional cell
Cell: a = 7.249 Å, c = 5.826 Å
Yb ×2 at 0.6667 0.3333 0.2500
Pm ×6 at 0.3311 0.1656 0.7500
Volume 132.6 Å³ per formula unit, formation energy 20 kJ/mol

YbPmZn2
Space group Fm-3m (No. 225), 16 atoms in the conventional cell
Cell: a = 7.221 Å
Yb ×4 at 0.0000 0.5000 0.0000
Pm ×4 at 0.0000 0.0000 0.0000
Zn ×8 at 0.7500 0.7500 0.7500
Volume 94.1 Å³ per formula unit, formation energy -118 kJ/mol